## Relaxed crystal structure (computed, machine-learned potential, ±3 kJ/mol per atom)

### Eu2BN2Br
Space group R-3m (No. 166), 18 atoms in the conventional cell
Cell: a = 4.049 Å, c = 26.412 Å
Eu ×6 at 0.3333 0.6667 0.4171
B ×3 at 0.0000 0.0000 0.5000
Br ×3 at 0.6667 0.3333 0.3333
N ×6 at 0.0000 0.0000 0.5509
Volume 125.0 Å³ per formula unit, formation energy -907 kJ/mol
Same arrangement of atoms: Sr2BN2Br


## Relaxed crystal structures (±5 kJ/mol per atom)

Li2VSiCO7
Space group P-1 (No. 2), 24 atoms in the conventional cell
Cell: a = 4.969 Å, b = 6.144 Å, c = 8.342 Å, α = 95.24 °, β = 94.20 °, γ = 93.10 °
Li ×2 at 0.6515 0.5251 0.2150; neighbours 5 O at 1.91–2.41 Å
Li ×2 at 0.7464 0.0399 0.2437; neighbours 4 O at 1.92–2.09 Å
V ×2 at 0.1808 0.7425 0.3397; neighbours 6 O at 1.83–2.08 Å
Si ×2 at 0.2983 0.2527 0.4235; neighbours 4 O at 1.62–1.63 Å
C ×2 at 0.2595 0.7525 0.0543; neighbours 3 O at 1.25–1.32 Å
O ×2 at 0.7015 0.2541 0.0919; neighbours 1 C at 1.25 Å, 2 Li at 1.91 Å
O ×2 at 0.0267 0.7159 0.1097; neighbours 1 C at 1.29 Å, 1 V at 2.00 Å, 1 Li at 2.41 Å
O ×2 at 0.4577 0.7922 0.1687; neighbours 1 C at 1.32 Å, 2 Li at 2.00–2.06 Å, 1 V at 2.08 Å
O ×2 at 0.8370 0.6823 0.4079; neighbours 1 Si at 1.63 Å, 1 V at 1.87 Å, 1 Li at 1.94 Å
O ×2 at 0.6150 0.2020 0.4527; neighbours 1 Si at 1.63 Å, 1 V at 1.93 Å, 1 Li at 2.09 Å
O ×2 at 0.1283 0.0404 0.3308; neighbours 1 Si at 1.62 Å, 1 V at 1.87 Å, 1 Li at 1.98 Å
O ×2 at 0.2858 0.4614 0.3156; neighbours 1 Si at 1.63 Å, 1 V at 1.83 Å, 1 Li at 2.09 Å
Volume 126.2 Å³ per formula unit, formation energy -2766 kJ/mol

---

CsB
Space group Fm-3m (No. 225), 8 atoms in the conventional cell
Cell: a = 6.866 Å
Cs ×4 at 0.5000 0.5000 0.0000; neighbours 6 B at 3.43 Å, 12 Cs at 4.85 Å
B ×4 at 0.0000 0.5000 0.0000; neighbours 6 Cs at 3.43 Å
Volume 80.9 Å³ per formula unit, formation energy 403 kJ/mol
Same arrangement of atoms: LuBi, PuB, YbTe, YSb

---

CsN
Space group Pm-3m (No. 221), 2 atoms in the conventional cell
Cell: a = 3.753 Å
Cs ×1 at 0.0000 0.0000 0.0000; neighbours 8 N at 3.25 Å
N ×1 at 0.5000 0.5000 0.5000; neighbours 8 Cs at 3.25 Å
Volume 52.8 Å³ per formula unit, formation energy 261 kJ/mol
Same arrangement of atoms: RbBr, CdN, LaS, FeSe

---

Na3Si
Space group Fm-3m (No. 225), 16 atoms in the conventional cell
Cell: a = 7.272 Å
Na ×8 at 0.7500 0.7500 0.2500; neighbours 10 Na at 3.15–3.64 Å, 4 Si at 3.15 Å
Na ×4 at 0.5000 0.0000 0.0000; neighbours 8 Na at 3.15 Å
Si ×4 at 0.5000 0.5000 0.0000; neighbours 8 Na at 3.15 Å
Volume 96.1 Å³ per formula unit, formation energy 59 kJ/mol
Same arrangement of atoms: K3Yb, Na3Cd, Rb3Cd, Au3B

---

Tm3Sb
Space group P4_2/n (No. 86), 32 atoms in the conventional cell, origin choice 2
Cell: a = 12.105 Å, c = 6.028 Å
Tm ×8 at 0.9660 0.0712 0.7389; neighbours 3 Sb at 3.08–3.21 Å, 11 Tm at 3.38–4.50 Å
Tm ×8 at 0.2211 0.1049 0.0335; neighbours 4 Sb at 3.07–3.11 Å, 12 Tm at 3.40–4.60 Å
Tm ×8 at 0.6423 0.3337 0.2191; neighbours 2 Sb at 3.12–3.17 Å, 13 Tm at 3.30–4.60 Å
Sb ×8 at 0.4494 0.2103 0.9636; neighbours 9 Tm at 3.07–3.21 Å
Volume 110.4 Å³ per formula unit, formation energy -262 kJ/mol
Same arrangement of atoms: Zr3Ge, Ta3Ge, Ce3Ge, Ti3Si

---

FeH2O2
Space group P-3m1 (No. 164), 5 atoms in the conventional cell
Cell: a = 3.251 Å, c = 4.506 Å
Fe ×1 at 0.0000 0.0000 0.0000; neighbours 6 O at 2.13 Å
H ×2 at 0.6667 0.3333 0.5622; neighbours 1 O at 0.96 Å
O ×2 at 0.6667 0.3333 0.7755; neighbours 1 H at 0.96 Å, 3 Fe at 2.13 Å
Volume 41.2 Å³ per formula unit, formation energy -603 kJ/mol